Relaxed crystal structures (computed, ±0.05 eV/atom)

TlTaO3
Space group C2/c (No. 15), 80 atoms in the conventional cell
Cell: a = 12.982 Å, b = 7.500 Å, c = 12.987 Å, β = 109.80 °
Ta ×4 at 0.7500 0.2500 0.5000; neighbours 6 O at 1.98–1.99 Å
Ta ×4 at 0.0000 0.5000 0.5000; neighbours 6 O at 1.97–1.99 Å
Ta ×4 at 0.0000 0.0000 0.0000; neighbours 6 O at 1.98–2.00 Å
Ta ×4 at 0.0000 0.2527 0.7500; neighbours 6 O at 1.97–2.00 Å
Tl ×8 at 0.7607 0.5671 0.7423; neighbours 6 O at 2.61–2.96 Å
Tl ×4 at 0.7500 0.7500 0.5000; neighbours 6 O at 2.74 Å
Tl ×4 at 0.5000 0.2635 0.7500; neighbours 6 O at 2.66–2.84 Å
O ×8 at 0.1559 0.2546 0.8441; neighbours 2 Ta at 1.98 Å, 2 Tl at 2.61–2.96 Å
O ×8 at 0.6547 0.4353 0.5285; neighbours 2 Ta at 1.98 Å, 2 Tl at 2.75–2.83 Å
O ×8 at 0.6574 0.0634 0.5347; neighbours 2 Ta at 1.99 Å, 2 Tl at 2.73–2.75 Å
O ×8 at 0.9709 0.4356 0.8453; neighbours 2 Ta at 1.97 Å, 2 Tl at 2.78–2.84 Å
O ×8 at 0.0305 0.7502 0.9694; neighbours 2 Ta at 1.98 Å, 2 Tl at 2.74 Å
O ×8 at 0.9657 0.0638 0.8425; neighbours 2 Ta at 2.00 Å, 2 Tl at 2.66–2.77 Å
Volume 74.4 Å³ per formula unit, formation energy -2.426 eV/atom

Hf6Pd7Al16
Space group Fm-3m (No. 225), 116 atoms in the conventional cell
Cell: a = 12.276 Å
Hf ×24 at 0.5000 0.0000 0.1834; neighbours 8 Al at 2.88–3.19 Å, 5 Pd at 3.18–3.89 Å, 4 Hf at 3.18 Å
Al ×32 at 0.1200 0.1200 0.8800; neighbours 4 Pd at 2.55–2.70 Å, 6 Al at 2.75–2.95 Å, 3 Hf at 3.19 Å
Al ×32 at 0.3349 0.3349 0.6651; neighbours 3 Pd at 2.51 Å, 6 Al at 2.75–2.95 Å, 3 Hf at 2.88 Å
Pd ×4 at 0.0000 0.0000 0.0000; neighbours 8 Al at 2.55 Å, 6 Hf at 3.89 Å
Pd ×24 at 0.2500 0.2500 0.0000; neighbours 8 Al at 2.51–2.70 Å, 4 Hf at 3.18 Å
Volume 462.5 Å³ per formula unit, formation energy -0.749 eV/atom
Same arrangement of atoms: Zr6Ni7Al16, Hf6Cu7Zn16, Ti6Co7Al16, Zr6Co7Al16